Crystal structure (calculated, ±5 kJ/mol per atom)

CeGa2
Space group P6/mmm (No. 191), 3 atoms in the conventional cell
Cell: a = 4.262 Å, c = 4.308 Å
Ce ×1 at 0.0000 0.0000 0.0000; neighbours 12 Ga at 3.27 Å, 8 Ce at 4.26–4.31 Å
Ga ×2 at 0.6667 0.3333 0.5000; neighbours 3 Ga at 2.46 Å, 6 Ce at 3.27 Å
Volume 67.8 Å³ per formula unit, formation energy -228 kJ/mol
Same arrangement of atoms: DyGa2, DySi2, EuGa2, NbB2